Bond lengths by coordination number (calculated, machine-learned potential)

- Cr(III)–F: neighbours 6, average length, median 1.90 Å, average length, middle 80% 1.89–1.91 Å, crystals 64, example Rb2CrF5